Crystal structures (calculated, ±0.03 eV/atom)

### MoP4O13
Space group P-1 (No. 2), 36 atoms in the conventional cell
Cell: a = 5.058 Å, b = 7.782 Å, c = 12.024 Å, α = 82.59 °, β = 79.43 °, γ = 84.51 °
Mo ×2; neighbours 6 O at 1.87–1.92 Å
P ×2; neighbours 4 O at 1.44–1.58 Å
P ×2; neighbours 4 O at 1.44–1.60 Å
P ×2; neighbours 4 O at 1.44–1.62 Å
P ×2; neighbours 4 O at 1.44–1.60 Å
O ×2; neighbours 1 P at 1.57 Å, 1 Mo at 1.87 Å
O ×2; neighbours 1 P at 1.44 Å
O ×2; neighbours 1 P at 1.44 Å
O ×2; neighbours 2 P at 1.58–1.62 Å
O ×2; neighbours 1 P at 1.57 Å, 1 Mo at 1.90 Å
O ×2; neighbours 1 P at 1.58 Å, 1 Mo at 1.89 Å
O ×2; neighbours 1 P at 1.44 Å
O ×2; neighbours 1 P at 1.58 Å, 1 Mo at 1.87 Å
O ×2; neighbours 1 P at 1.58 Å, 1 Mo at 1.87 Å
O ×2; neighbours 1 P at 1.55 Å, 1 Mo at 1.92 Å
O ×2; neighbours 2 P at 1.59 Å
O ×2; neighbours 1 P at 1.44 Å
O ×2; neighbours 2 P at 1.58–1.60 Å
Volume 230.0 Å³ per formula unit, formation energy -2.108 eV/atom

---

### Mo12PO46
Space group P1 (No. 1), 118 atoms in the conventional cell
Cell: a = 15.393 Å, b = 15.409 Å, c = 15.702 Å, α = 98.13 °, β = 110.00 °, γ = 119.38 °
Mo: neighbours 5 to 7 O at 1.65–2.66 Å
P: neighbours 4 O at 1.52–1.54 Å
O: neighbours 0 to 3 Mo at 1.65–2.66 Å, 0 to 2 O at 1.21–1.49 Å, 0 to 1 P at 1.52–1.54 Å
Volume 1412.0 Å³ per formula unit, formation energy -1.557 eV/atom

---

### MoP2O7
Space group C2 (No. 5), 20 atoms in the conventional cell
Cell: a = 6.573 Å, b = 8.019 Å, c = 4.581 Å, β = 101.83 °
Mo ×2; neighbours 6 O at 1.98–2.04 Å
P ×4; neighbours 4 O at 1.51–1.59 Å
O ×2; neighbours 2 P at 1.59 Å
O ×4; neighbours 1 P at 1.51 Å, 1 Mo at 2.00 Å
O ×4; neighbours 1 P at 1.51 Å, 1 Mo at 2.04 Å
O ×4; neighbours 1 P at 1.52 Å, 1 Mo at 1.98 Å
Volume 118.2 Å³ per formula unit, formation energy -2.264 eV/atom

---

### Mo2P3O13
Space group P2_1/c (No. 14), 72 atoms in the conventional cell
Cell: a = 9.693 Å, b = 18.595 Å, c = 6.323 Å, β = 106.11 °
Mo ×4; neighbours 6 O at 1.65–2.21 Å
Mo ×4; neighbours 6 O at 1.66–2.09 Å
P ×4; neighbours 4 O at 1.49–1.54 Å
P ×4; neighbours 4 O at 1.51–1.61 Å
P ×4; neighbours 4 O at 1.48–1.58 Å
O ×4; neighbours 1 P at 1.51 Å, 1 Mo at 2.09 Å
O ×4; neighbours 1 P at 1.53 Å, 1 Mo at 1.95 Å
O ×4; neighbours 1 P at 1.53 Å, 1 Mo at 2.01 Å
O ×4; neighbours 1 P at 1.49 Å, 1 Mo at 1.99 Å
O ×4; neighbours 2 P at 1.58–1.61 Å
O ×4; neighbours 1 P at 1.54 Å, 1 Mo at 1.93 Å
O ×4; neighbours 1 P at 1.51 Å, 1 Mo at 2.02 Å
O ×4; neighbours 1 Mo at 1.65 Å
O ×4; neighbours 1 P at 1.50 Å, 1 Mo at 2.03 Å
O ×4; neighbours 1 P at 1.48 Å, 1 Mo at 2.21 Å
O ×4; neighbours 1 Mo at 1.66 Å
O ×4; neighbours 1 P at 1.57 Å, 1 Mo at 1.89 Å
O ×4; neighbours 1 P at 1.51 Å, 1 Mo at 1.99 Å
Volume 273.7 Å³ per formula unit, formation energy -2.226 eV/atom

---

### MoP4O12
Space group C2/c (No. 15), 68 atoms in the conventional cell
Cell: a = 11.727 Å, b = 8.288 Å, c = 9.868 Å, β = 117.99 °
Mo ×4; neighbours 6 O at 1.97–2.06 Å
P ×8; neighbours 4 O at 1.44–1.63 Å
P ×8; neighbours 4 O at 1.49–1.57 Å
O ×8; neighbours 2 P at 1.57–1.63 Å
O ×8; neighbours 1 P at 1.50 Å, 1 Mo at 2.02 Å
O ×8; neighbours 1 P at 1.54 Å, 1 Mo at 1.97 Å
O ×8; neighbours 1 P at 1.49 Å, 1 Mo at 2.06 Å
O ×8; neighbours 2 P at 1.57–1.60 Å
O ×8; neighbours 1 P at 1.44 Å
Volume 211.7 Å³ per formula unit, formation energy -2.234 eV/atom

---

### MoP4O12
Space group P-1 (No. 2), 34 atoms in the conventional cell
Cell: a = 7.247 Å, b = 7.315 Å, c = 9.591 Å, α = 108.07 °, β = 99.64 °, γ = 111.03 °
Mo ×2; neighbours 6 O at 1.96–2.05 Å
P ×2; neighbours 4 O at 1.48–1.58 Å
P ×2; neighbours 4 O at 1.45–1.60 Å
P ×2; neighbours 4 O at 1.49–1.58 Å
P ×2; neighbours 4 O at 1.45–1.61 Å
O ×2; neighbours 1 P at 1.49 Å, 1 Mo at 2.05 Å
O ×2; neighbours 2 P at 1.57–1.60 Å
O ×2; neighbours 1 P at 1.51 Å, 1 Mo at 1.96 Å
O ×2; neighbours 2 P at 1.58–1.61 Å
O ×2; neighbours 1 P at 1.45 Å
O ×2; neighbours 2 P at 1.58–1.60 Å
O ×2; neighbours 1 P at 1.45 Å
O ×2; neighbours 1 P at 1.49 Å, 1 Mo at 2.01 Å
O ×2; neighbours 1 P at 1.48 Å, 1 Mo at 2.05 Å
O ×2; neighbours 2 P at 1.56–1.60 Å
O ×2; neighbours 1 P at 1.52 Å, 1 Mo at 1.96 Å
O ×2; neighbours 1 P at 1.51 Å, 1 Mo at 1.98 Å
Volume 214.2 Å³ per formula unit, formation energy -2.250 eV/atom

* * *

Crystal structure (±3 kJ/mol per atom)

MoP2O7
Space group P2_1/c (No. 14), 40 atoms in the conventional cell
Cell: a = 8.710 Å, b = 5.223 Å, c = 13.308 Å, β = 116.79 °
Mo ×4 at 0.7280 0.7543 0.4659; neighbours 6 O at 1.97–2.06 Å
P ×4 at 0.6915 0.2627 0.6182; neighbours 4 O at 1.50–1.59 Å
P ×4 at 0.1652 0.7402 0.1402; neighbours 4 O at 1.50–1.59 Å
O ×4 at 0.7308 0.0722 0.5479; neighbours 1 P at 1.51 Å, 1 Mo at 1.98 Å
O ×4 at 0.7581 0.9783 0.3503; neighbours 1 P at 1.50 Å, 1 Mo at 2.04 Å
O ×4 at 0.7304 0.4502 0.3784; neighbours 1 P at 1.51 Å, 1 Mo at 1.97 Å
O ×4 at 0.5225 0.2929 0.1220; neighbours 1 P at 1.52 Å, 1 Mo at 1.97 Å
O ×4 at 0.7031 0.9652 0.0862; neighbours 1 P at 1.50 Å, 1 Mo at 2.06 Å
O ×4 at 0.8368 0.2893 0.2425; neighbours 2 P at 1.59 Å
O ×4 at 0.0201 0.2620 0.4468; neighbours 1 P at 1.51 Å, 1 Mo at 1.97 Å
Volume 135.1 Å³ per formula unit, formation energy -2195 kJ/mol